# Crystal structures (computed, ±0.05 eV per atom)

### CrN2
Space group P1 (No. 1), 12 atoms in the conventional cell
Cell: a = 5.051 Å, b = 5.199 Å, c = 6.564 Å, α = 96.58 °, β = 111.91 °, γ = 97.81 °
Cr ×1 at 0.8461 0.7529 0.8085; neighbours 4 N at 1.62–1.89 Å
Cr ×1 at 0.2807 0.2674 0.2357; neighbours 5 N at 1.58–2.04 Å, 1 Cr at 2.61 Å
Cr ×1 at 0.8776 0.3946 0.3824; neighbours 5 N at 1.74–2.27 Å
Cr ×1 at 0.5498 0.1872 0.6413; neighbours 4 N at 1.66–1.97 Å, 1 Cr at 2.61 Å
N ×1 at 0.6216 0.1221 0.3940; neighbours 3 Cr at 1.80–1.95 Å
N ×1 at 0.1111 0.9763 0.9881; neighbours 2 Cr at 1.62–1.93 Å
N ×1 at 0.2270 0.3022 0.5224; neighbours 3 Cr at 1.75–1.99 Å
N ×1 at 0.9165 0.6744 0.5715; neighbours 2 Cr at 1.74 Å
N ×1 at 0.7844 0.4407 0.9198; neighbours 1 N at 1.25 Å, 2 Cr at 1.89–1.97 Å
N ×1 at 0.4522 0.5152 0.1870; neighbours 2 Cr at 1.58–2.27 Å
N ×1 at 0.8872 0.3768 0.1076; neighbours 1 N at 1.25 Å, 2 Cr at 1.81–2.04 Å
N ×1 at 0.5261 0.9100 0.7416; neighbours 2 Cr at 1.66–1.84 Å
Volume 39.0 Å³ per formula unit, formation energy 1.22 eV per formula unit

### TlMo2P3O13
Space group P2_1/c (No. 14), 76 atoms in the conventional cell
Cell: a = 9.762 Å, b = 18.575 Å, c = 6.391 Å, β = 106.37 °
Tl ×4 at 0.1640 0.3585 0.9760; neighbours 6 O at 2.82–3.11 Å
Mo ×4 at 0.4396 0.3378 0.6263; neighbours 6 O at 1.68–2.12 Å
Mo ×4 at 0.8810 0.1267 0.8148; neighbours 6 O at 1.66–2.17 Å
P ×4 at 0.5367 0.1722 0.6688; neighbours 4 O at 1.52–1.53 Å
P ×4 at 0.1930 0.0369 0.9897; neighbours 4 O at 1.50–1.60 Å
P ×4 at 0.2055 0.9099 0.7306; neighbours 4 O at 1.49–1.60 Å
O ×4 at 0.4444 0.3481 0.9402; neighbours 1 P at 1.53 Å, 1 Mo at 2.00 Å, 1 Tl at 2.82 Å
O ×4 at 0.3427 0.4348 0.5890; neighbours 1 P at 1.51 Å, 1 Mo at 2.02 Å
O ×4 at 0.4433 0.3481 0.3165; neighbours 1 P at 1.53 Å, 1 Mo at 2.00 Å, 1 Tl at 2.98 Å
O ×4 at 0.2932 0.2858 0.5670; neighbours 1 Mo at 1.68 Å, 1 Tl at 2.95 Å
O ×4 at 0.1944 0.9944 0.7724; neighbours 2 P at 1.60 Å
O ×4 at 0.5745 0.2521 0.6847; neighbours 1 P at 1.52 Å, 1 Mo at 2.03 Å
O ×4 at 0.9176 0.2140 0.8090; neighbours 1 Mo at 1.66 Å
O ×4 at 0.8792 0.1273 0.1331; neighbours 1 P at 1.52 Å, 1 Mo at 2.04 Å, 1 Tl at 3.03 Å
O ×4 at 0.6397 0.3915 0.7151; neighbours 1 P at 1.49 Å, 1 Mo at 2.12 Å
O ×4 at 0.8789 0.0994 0.5073; neighbours 1 P at 1.52 Å, 1 Mo at 2.02 Å, 1 Tl at 2.95 Å
O ×4 at 0.0931 0.0998 0.9058; neighbours 1 P at 1.52 Å, 1 Mo at 2.05 Å, 1 Tl at 3.11 Å
O ×4 at 0.8544 0.0124 0.8584; neighbours 1 P at 1.50 Å, 1 Mo at 2.17 Å
O ×4 at 0.6715 0.1271 0.7270; neighbours 1 P at 1.52 Å, 1 Mo at 1.96 Å
Volume 277.9 Å³ per formula unit, formation energy -41.83 eV per formula unit

### LiEu3
Space group Immm (No. 71), 8 atoms in the conventional cell
Cell: a = 4.231 Å, b = 6.276 Å, c = 12.516 Å
Li ×2 at 0.5000 0.0000 0.0000; neighbours 8 Eu at 3.46–3.78 Å
Eu ×4 at 0.0000 0.0000 0.7810; neighbours 2 Li at 3.46 Å, 10 Eu at 3.86–4.23 Å
Eu ×2 at 0.0000 0.5000 0.0000; neighbours 4 Li at 3.78 Å, 10 Eu at 4.10–4.23 Å
Volume 166.2 Å³ per formula unit, formation energy 0.13 eV per formula unit

# Crystal structures (±5 kJ/mol per atom)

### NaLiMg6O7
Space group P4mm (No. 99), 15 atoms in the conventional cell
Cell: a = 4.235 Å, c = 8.538 Å
Na ×1; neighbours 6 O at 2.12–2.30 Å
Li ×1; neighbours 5 O at 1.96–2.14 Å
Mg ×1; neighbours 5 O at 1.92–2.16 Å
Mg ×1; neighbours 6 O at 2.01–2.13 Å
Mg ×2; neighbours 4 O at 1.89–2.13 Å
Mg ×2; neighbours 5 O at 2.00–2.16 Å
O ×1; neighbours 5 Mg at 1.92–2.13 Å, 1 Li at 1.96 Å
O ×1; neighbours 5 Mg at 2.01–2.13 Å, 1 Na at 2.21 Å
O ×1; neighbours 5 Mg at 2.02–2.16 Å, 1 Na at 2.30 Å
O ×2; neighbours 2 Mg at 1.89–2.00 Å, 2 Na at 2.12 Å, 2 Li at 2.14 Å
O ×2; neighbours 5 Mg at 2.04–2.16 Å
Volume 153.1 Å³ per formula unit, formation energy -3634 kJ/mol

---

### RbSe
Space group R-3m (No. 166), 6 atoms in the conventional cell
Cell: a = 4.851 Å, c = 11.947 Å
Rb ×3; neighbours 6 Se at 3.44 Å
Se ×3; neighbours 6 Rb at 3.44 Å
Volume 81.2 Å³ per formula unit, formation energy -97 kJ/mol

---

### Hf27Si6P10
Space group Immm (No. 71), 86 atoms in the conventional cell
Cell: a = 3.564 Å, b = 18.635 Å, c = 23.092 Å
Hf ×8; neighbours 3 P at 2.64–2.73 Å, 1 Si at 2.84 Å, 10 Hf at 3.03–3.56 Å
Hf ×8; neighbours 1 P at 2.59 Å, 3 Si at 2.64–2.79 Å, 10 Hf at 3.06–3.56 Å
Hf ×8; neighbours 3 P at 2.58–2.68 Å, 2 Si at 2.70 Å, 10 Hf at 3.03–3.59 Å
Hf ×8; neighbours 2 P at 2.72 Å, 3 Si at 2.74–3.04 Å, 12 Hf at 3.11–3.82 Å
Hf ×8; neighbours 2 P at 2.66 Å, 3 Si at 2.76–3.05 Å, 11 Hf at 3.06–3.69 Å
Hf ×4; neighbours 4 P at 2.78 Å, 2 Si at 2.80 Å, 11 Hf at 3.11–3.80 Å
Hf ×4; neighbours 6 P at 2.67–2.75 Å, 11 Hf at 3.14–3.82 Å
Hf ×4; neighbours 6 P at 2.66–2.75 Å, 11 Hf at 3.11–3.72 Å
Hf ×2; neighbours 2 P at 2.59 Å, 2 Si at 2.85 Å, 10 Hf at 3.14–3.56 Å
Si ×8; neighbours 9 Hf at 2.64–3.05 Å
Si ×4; neighbours 9 Hf at 2.76–2.85 Å
P ×8; neighbours 8 Hf at 2.59–2.78 Å
P ×4; neighbours 8 Hf at 2.67–2.75 Å
P ×4; neighbours 8 Hf at 2.66–2.73 Å
P ×4; neighbours 7 Hf at 2.58–2.66 Å
Volume 766.9 Å³ per formula unit, formation energy -4352 kJ/mol

---

### Cs2TlScCl6
Space group Fm-3m (No. 225), 40 atoms in the conventional cell
Cell: a = 10.937 Å
Cs ×8; neighbours 12 Cl at 3.88 Å
Sc ×4; neighbours 6 Cl at 2.47 Å
Tl ×4; neighbours 6 Cl at 3.00 Å
Cl ×24; neighbours 1 Sc at 2.47 Å, 1 Tl at 3.00 Å, 4 Cs at 3.88 Å
Volume 327.1 Å³ per formula unit, formation energy -2103 kJ/mol
Same arrangement of atoms: Cs2AgScF6, Rb2YInCl6, Rb2HgGaBr6, Cs2AgLuCl6